# Crystal structures (calculated, from a machine-learned potential, ±5 kJ/mol per atom)

HoMn6Ge6
Space group P6/mmm (No. 191), 13 atoms in the conventional cell
Cell: a = 5.174 Å, c = 8.126 Å
Ho ×1 at 0.0000 0.0000 0.0000; neighbours 8 Ge at 2.80–2.99 Å, 12 Mn at 3.29 Å
Mn ×6 at 0.5000 0.5000 0.7491; neighbours 6 Ge at 2.52–2.70 Å, 4 Mn at 2.59 Å, 2 Ho at 3.29 Å
Ge ×2 at 0.6667 0.3333 0.0000; neighbours 6 Mn at 2.53 Å, 3 Ho at 2.99 Å
Ge ×2 at 0.6667 0.3333 0.5000; neighbours 6 Mn at 2.52 Å
Ge ×2 at 0.0000 0.0000 0.6549; neighbours 1 Ge at 2.52 Å, 6 Mn at 2.70 Å, 1 Ho at 2.80 Å
Volume 188.4 Å³ per formula unit, formation energy -430 kJ/mol
Same arrangement of atoms: DyCr6Ge6, ErFe6Ge6, ErMn6Ge6, ErCr6Ge6

Nb12TlAs4Te12
Space group Cm (No. 8), 58 atoms in the conventional cell
Cell: a = 20.776 Å, b = 7.126 Å, c = 10.390 Å, β = 120.00 °
Nb ×2 at 0.8745 0.5000 0.1276; neighbours 2 As at 2.66 Å, 4 Te at 2.73–2.88 Å, 6 Nb at 3.17–3.56 Å
Nb ×2 at 0.8763 0.0000 0.1254; neighbours 2 As at 2.66 Å, 4 Te at 2.75–2.91 Å, 6 Nb at 3.12–3.56 Å
Nb ×2 at 0.5615 0.0000 0.3730; neighbours 2 As at 2.66 Å, 4 Te at 2.73–2.88 Å, 6 Nb at 3.15–3.56 Å
Nb ×2 at 0.5619 0.5000 0.3752; neighbours 2 As at 2.66 Å, 4 Te at 2.75–2.91 Å, 6 Nb at 3.14–3.56 Å
Nb ×2 at 0.9364 0.5000 0.4972; neighbours 2 As at 2.66 Å, 4 Te at 2.75–2.91 Å, 6 Nb at 3.12–3.56 Å
Nb ×2 at 0.9394 0.0000 0.5014; neighbours 2 As at 2.66 Å, 4 Te at 2.73–2.88 Å, 6 Nb at 3.17–3.56 Å
Nb ×4 at 0.8722 0.2477 0.8739; neighbours 2 As at 2.64 Å, 4 Te at 2.75–2.94 Å, 6 Nb at 3.12–3.60 Å
Nb ×4 at 0.6880 0.2492 0.6204; neighbours 2 As at 2.65 Å, 4 Te at 2.75–2.94 Å, 6 Nb at 3.14–3.57 Å
Nb ×4 at 0.8148 0.2515 0.5056; neighbours 2 As at 2.65 Å, 4 Te at 2.75–2.94 Å, 6 Nb at 3.12–3.59 Å
Tl ×2 at 0.6252 0.0000 0.0006; neighbours 3 Te at 3.25 Å
Te ×2 at 0.9864 0.0000 0.0519; neighbours 4 Nb at 2.75–2.91 Å
Te ×2 at 0.9832 0.5000 0.0529; neighbours 4 Nb at 2.73–2.88 Å, 1 Tl at 3.25 Å
Te ×2 at 0.5996 0.5000 0.6698; neighbours 4 Nb at 2.75–2.88 Å
Te ×2 at 0.5979 0.0000 0.6643; neighbours 4 Nb at 2.73–2.91 Å, 1 Tl at 3.25 Å
Te ×2 at 0.7935 0.0000 0.2830; neighbours 4 Nb at 2.73–2.91 Å, 1 Tl at 3.25 Å
Te ×2 at 0.7893 0.5000 0.2778; neighbours 4 Nb at 2.75–2.88 Å
Te ×4 at 0.7617 0.7506 0.9470; neighbours 4 Nb at 2.75–2.94 Å
Te ×4 at 0.6515 0.7495 0.3265; neighbours 4 Nb at 2.75–2.94 Å
Te ×4 at 0.9618 0.7497 0.7266; neighbours 4 Nb at 2.75–2.94 Å
As ×2 at 0.7916 0.0000 0.6655; neighbours 6 Nb at 2.64 Å
As ×2 at 0.7917 0.5000 0.6677; neighbours 6 Nb at 2.65 Å
As ×4 at 0.9583 0.7501 0.3333; neighbours 6 Nb at 2.66 Å
Volume 666.1 Å³ per formula unit, formation energy -1831 kJ/mol

Be2NiH20N2O6F8
Space group P2_1/c (No. 14), 78 atoms in the conventional cell
Cell: a = 6.009 Å, b = 12.520 Å, c = 9.169 Å, β = 107.02 °
Be ×4 at 0.7472 0.3558 0.6004; neighbours 4 F at 1.54–1.56 Å
Ni ×2 at 0.5000 0.5000 0.0000; neighbours 6 O at 2.02–2.07 Å
H ×4 at 0.2649 0.1607 0.9545; neighbours 1 N at 1.03 Å
H ×4 at 0.0786 0.1945 0.7833; neighbours 1 N at 1.03 Å
H ×4 at 0.9815 0.1285 0.9107; neighbours 1 N at 1.03 Å
H ×4 at 0.1502 0.0665 0.8235; neighbours 1 N at 1.03 Å
H ×4 at 0.1645 0.4059 0.7934; neighbours 1 O at 0.97 Å
H ×4 at 0.3933 0.3685 0.7585; neighbours 1 O at 0.97 Å
H ×4 at 0.5525 0.4054 0.2687; neighbours 1 O at 0.98 Å
H ×4 at 0.4699 0.3207 0.1396; neighbours 1 O at 0.97 Å
H ×4 at 0.1530 0.5592 0.0862; neighbours 1 O at 0.97 Å
H ×4 at 0.1642 0.6424 0.9615; neighbours 1 O at 0.98 Å
N ×4 at 0.1205 0.1384 0.8684; neighbours 4 H at 1.03 Å
O ×4 at 0.3281 0.3888 0.8399; neighbours 2 H at 0.97 Å, 1 Ni at 2.07 Å
O ×4 at 0.4544 0.3955 0.1637; neighbours 2 H at 0.97 Å, 1 Ni at 2.07 Å
O ×4 at 0.1913 0.5674 0.9908; neighbours 2 H at 0.97 Å, 1 Ni at 2.02 Å
F ×4 at 0.9141 0.2605 0.6098; neighbours 1 Be at 1.54 Å
F ×4 at 0.7160 0.4140 0.4477; neighbours 1 Be at 1.54 Å
F ×4 at 0.8683 0.4327 0.7327; neighbours 1 Be at 1.55 Å
F ×4 at 0.5101 0.3169 0.6174; neighbours 1 Be at 1.56 Å
Volume 329.8 Å³ per formula unit, formation energy -5851 kJ/mol

Sr3P14
Space group P2_1/c (No. 14), 34 atoms in the conventional cell
Cell: a = 6.304 Å, b = 12.665 Å, c = 11.484 Å, β = 123.20 °
Sr ×2 at 0.0000 0.0000 0.0000; neighbours 10 P at 3.13–3.55 Å, 4 Sr at 4.33–4.87 Å
Sr ×4 at 0.1809 0.1581 0.3784; neighbours 10 P at 3.11–3.65 Å, 2 Sr at 4.33–4.87 Å
P ×4 at 0.6231 0.3207 0.4598; neighbours 2 P at 2.15–2.20 Å, 2 Sr at 3.13–3.17 Å
P ×4 at 0.2906 0.4187 0.3635; neighbours 3 P at 2.15–2.28 Å, 2 Sr at 3.16–3.39 Å
P ×4 at 0.6341 0.2897 0.2747; neighbours 3 P at 2.19–2.21 Å, 2 Sr at 3.40–3.55 Å
P ×4 at 0.5856 0.4462 0.1789; neighbours 2 P at 2.16–2.21 Å, 3 Sr at 3.21–3.30 Å
P ×4 at 0.2522 0.2257 0.1358; neighbours 2 P at 2.17–2.19 Å, 3 Sr at 3.11–3.23 Å
P ×4 at 0.7349 0.9992 0.3155; neighbours 3 P at 2.16–2.24 Å, 1 Sr at 3.20 Å
P ×4 at 0.0315 0.3538 0.1433; neighbours 3 P at 2.17–2.28 Å, 2 Sr at 3.40–3.65 Å
Volume 383.6 Å³ per formula unit, formation energy -887 kJ/mol

TiH6O2F6
Space group P321 (No. 150), 15 atoms in the conventional cell
Cell: a = 5.366 Å, c = 5.614 Å
Ti ×1 at 0.0000 0.0000 0.5000; neighbours 6 F at 1.86 Å
H ×6 at 0.1492 0.4957 0.7777; neighbours 1 O at 1.00 Å
O ×2 at 0.3333 0.6667 0.8297; neighbours 3 H at 1.00 Å
F ×6 at 0.3170 0.1170 0.6988; neighbours 1 Ti at 1.86 Å
Volume 140.0 Å³ per formula unit, formation energy -2993 kJ/mol

LiCuP3O9
Space group P2_12_12_1 (No. 19), 56 atoms in the conventional cell
Cell: a = 7.264 Å, b = 7.663 Å, c = 12.765 Å
Li ×4 at 0.9590 0.8314 0.2481; neighbours 3 O at 1.87–1.99 Å
Cu ×4 at 0.0584 0.8888 0.8646; neighbours 4 O at 1.90–2.01 Å
P ×4 at 0.2776 0.0223 0.5821; neighbours 4 O at 1.48–1.61 Å
P ×4 at 0.7566 0.8608 0.4478; neighbours 4 O at 1.47–1.59 Å
P ×4 at 0.6124 0.9807 0.1526; neighbours 4 O at 1.48–1.58 Å
O ×4 at 0.7463 0.6582 0.4734; neighbours 2 P at 1.57–1.59 Å
O ×4 at 0.7100 0.8155 0.1837; neighbours 1 P at 1.50 Å, 1 Li at 1.99 Å, 1 Cu at 2.01 Å
O ×4 at 0.7706 0.9302 0.5650; neighbours 2 P at 1.56–1.59 Å
O ×4 at 0.9305 0.0916 0.9100; neighbours 1 P at 1.49 Å, 1 Cu at 1.90 Å
O ×4 at 0.4305 0.9125 0.0987; neighbours 2 P at 1.58–1.61 Å
O ×4 at 0.3505 0.1478 0.5034; neighbours 1 P at 1.49 Å, 1 Cu at 1.91 Å
O ×4 at 0.3718 0.0064 0.6845; neighbours 1 P at 1.48 Å, 1 Li at 1.93 Å
O ×4 at 0.9208 0.9051 0.3860; neighbours 1 P at 1.47 Å, 1 Li at 1.87 Å
O ×4 at 0.9268 0.8857 0.7338; neighbours 1 P at 1.48 Å, 1 Cu at 1.92 Å
Volume 177.7 Å³ per formula unit, formation energy -3007 kJ/mol

GaPNO5
Space group P2_1/m (No. 11), 16 atoms in the conventional cell
Cell: a = 4.533 Å, b = 6.359 Å, c = 8.182 Å, β = 101.63 °
Ga ×2 at 0.0000 0.5000 0.0000; neighbours 6 O at 1.92–2.09 Å
P ×2 at 0.3681 0.7500 0.8998; neighbours 4 O at 1.52–1.61 Å
N ×2 at 0.8533 0.2500 0.5557; neighbours 1 O at 1.15 Å
O ×2 at 0.7109 0.7500 0.9130; neighbours 1 P at 1.54 Å, 2 Ga at 2.09 Å
O ×4 at 0.2240 0.5448 0.8273; neighbours 1 P at 1.52 Å, 1 Ga at 1.92 Å
O ×2 at 0.3954 0.7500 0.5120; neighbours 1 N at 1.15 Å
O ×2 at 0.7388 0.2500 0.9240; neighbours 1 P at 1.61 Å, 2 Ga at 2.00 Å
Volume 115.5 Å³ per formula unit, formation energy -1209 kJ/mol

Hg2Y2O5
Space group Pnnm (No. 58), 18 atoms in the conventional cell
Cell: a = 5.856 Å, b = 12.991 Å, c = 3.538 Å
Y ×4 at 0.8194 0.3361 0.0000; neighbours 6 O at 2.24–2.38 Å
Hg ×4 at 0.7571 0.0645 0.0000; neighbours 5 O at 2.20–2.47 Å
O ×4 at 0.8712 0.8987 0.0000; neighbours 2 Hg at 2.23–2.25 Å, 2 Y at 2.24 Å
O ×4 at 0.9425 0.7083 0.5000; neighbours 1 Hg at 2.20 Å, 3 Y at 2.26–2.33 Å
O ×2 at 0.0000 0.5000 0.0000; neighbours 2 Y at 2.38 Å, 4 Hg at 2.47 Å
Volume 134.6 Å³ per formula unit, formation energy -2032 kJ/mol